## Relaxed crystal structures (computed, ±0.03 eV/atom)

MgFe6O6F6
Space group Pm (No. 6), 19 atoms in the conventional cell
Cell: a = 4.979 Å, b = 3.053 Å, c = 14.012 Å, β = 96.44 °
Mg ×1 at 0.3650 0.0000 0.6585; neighbours 3 F at 1.94–1.98 Å, 3 O at 1.96–2.16 Å
Fe ×1 at 0.9813 0.5000 0.9996; neighbours 2 O at 1.89 Å, 4 F at 2.00–2.12 Å
Fe ×1 at 0.0829 0.5000 0.3084; neighbours 4 O at 1.90–2.01 Å, 2 F at 2.23 Å
Fe ×1 at 0.8473 0.5000 0.6778; neighbours 3 O at 1.94–2.07 Å, 3 F at 2.08–2.13 Å
Fe ×1 at 0.5466 0.0000 0.1825; neighbours 3 O at 1.90 Å, 3 F at 2.12–2.14 Å
Fe ×1 at 0.6944 0.0000 0.4583; neighbours 3 O at 1.84 Å, 1 F at 1.96 Å
Fe ×1 at 0.4894 0.0000 0.8530; neighbours 3 O at 1.92–2.10 Å, 3 F at 2.09–2.33 Å
O ×1 at 0.8987 0.0000 0.2538; neighbours 3 Fe at 1.90–1.92 Å
O ×1 at 0.6864 0.0000 0.5895; neighbours 3 Fe at 1.84–2.07 Å, 1 Mg at 1.96 Å
O ×1 at 0.8156 0.0000 0.9398; neighbours 3 Fe at 1.89–1.92 Å
O ×1 at 0.5451 0.5000 0.7537; neighbours 3 Fe at 1.94–2.10 Å, 2 Mg at 2.16 Å
O ×1 at 0.8503 0.5000 0.4163; neighbours 3 Fe at 1.84–2.01 Å
O ×1 at 0.3931 0.5000 0.2370; neighbours 3 Fe at 1.90–1.93 Å
F ×1 at 0.7061 0.5000 0.0978; neighbours 3 Fe at 2.05–2.14 Å
F ×1 at 0.1741 0.5000 0.5976; neighbours 2 Mg at 1.94 Å, 1 Fe at 2.08 Å
F ×1 at 0.2901 0.5000 0.9193; neighbours 3 Fe at 2.00–2.09 Å
F ×1 at 0.2103 0.0000 0.0754; neighbours 3 Fe at 2.12 Å
F ×1 at 0.3199 0.0000 0.3987; neighbours 3 Fe at 1.96–2.23 Å
F ×1 at 0.0895 0.0000 0.7496; neighbours 1 Mg at 1.98 Å, 3 Fe at 2.13–2.33 Å
Volume 211.7 Å³ per formula unit, formation energy −2.162 eV/atom

MgFe12O12F12
Space group Pm (No. 6), 37 atoms in the conventional cell
Cell: a = 9.499 Å, b = 3.049 Å, c = 14.231 Å, β = 93.96 °
Mg ×1 at 0.9802 0.0000 0.5029; neighbours 1 O at 1.93 Å, 5 F at 1.94–2.09 Å
Fe ×1 at 0.0072 0.0000 0.9984; neighbours 5 O at 1.95–2.01 Å, 1 F at 2.10 Å
Fe ×1 at 0.0670 0.0000 0.2952; neighbours 3 O at 1.82–1.88 Å, 1 F at 1.93 Å
Fe ×1 at 0.9803 0.0000 0.6992; neighbours 6 F at 1.90–2.25 Å
Fe ×1 at 0.2578 0.5000 0.1411; neighbours 3 O at 1.86–1.95 Å, 3 F at 1.96–2.13 Å
Fe ×1 at 0.2756 0.5000 0.4648; neighbours 3 O at 1.88–2.09 Å, 2 F at 2.10 Å
Fe ×1 at 0.2519 0.5000 0.8648; neighbours 3 O at 1.85–1.88 Å, 3 F at 2.19–2.31 Å
Fe ×1 at 0.5115 0.0000 0.3289; neighbours 3 O at 1.93 Å, 3 F at 2.01–2.08 Å
Fe ×1 at 0.5235 0.0000 0.9947; neighbours 4 O at 1.90–1.97 Å, 2 F at 2.10 Å
Fe ×1 at 0.4882 0.0000 0.6716; neighbours 3 O at 1.88–1.94 Å, 3 F at 2.07–2.10 Å
Fe ×1 at 0.7673 0.5000 0.1413; neighbours 3 O at 1.85–1.87 Å, 3 F at 2.28–2.34 Å
Fe ×1 at 0.6826 0.5000 0.5100; neighbours 3 O at 1.84 Å, 3 F at 2.17–2.26 Å
Fe ×1 at 0.7099 0.5000 0.8361; neighbours 3 O at 1.84–1.92 Å, 3 F at 2.06–2.09 Å
O ×1 at 0.1389 0.5000 0.2476; neighbours 3 Fe at 1.82–1.95 Å
O ×1 at 0.0870 0.5000 0.9271; neighbours 3 Fe at 1.85–2.01 Å
O ×1 at 0.1743 0.0000 0.0864; neighbours 3 Fe at 1.86–1.95 Å
O ×1 at 0.1351 0.0000 0.4223; neighbours 3 Fe at 1.88–2.09 Å, 1 Mg at 1.93 Å
O ×1 at 0.3521 0.0000 0.9089; neighbours 3 Fe at 1.88–1.97 Å
O ×1 at 0.4131 0.5000 0.3759; neighbours 3 Fe at 1.88–1.93 Å
O ×1 at 0.6021 0.5000 0.9389; neighbours 3 Fe at 1.84–1.90 Å
O ×1 at 0.5625 0.5000 0.6061; neighbours 3 Fe at 1.84–1.94 Å
O ×1 at 0.6646 0.0000 0.1029; neighbours 3 Fe at 1.87–1.97 Å
O ×1 at 0.6412 0.0000 0.4394; neighbours 3 Fe at 1.85–1.93 Å
O ×1 at 0.6301 0.0000 0.7705; neighbours 3 Fe at 1.88–1.92 Å
O ×1 at 0.9169 0.5000 0.0646; neighbours 3 Fe at 1.85–2.01 Å
F ×1 at 0.0492 0.5000 0.5953; neighbours 2 Mg at 2.09 Å, 2 Fe at 2.25 Å
F ×1 at 0.1575 0.0000 0.7696; neighbours 3 Fe at 1.90–2.19 Å
F ×1 at 0.3777 0.0000 0.2136; neighbours 3 Fe at 2.01–2.13 Å
F ×1 at 0.3268 0.0000 0.5629; neighbours 3 Fe at 2.10 Å
F ×1 at 0.4238 0.5000 0.0663; neighbours 3 Fe at 1.96–2.10 Å
F ×1 at 0.3793 0.5000 0.7325; neighbours 3 Fe at 2.07–2.31 Å
F ×1 at 0.6223 0.5000 0.2676; neighbours 3 Fe at 2.08–2.34 Å
F ×1 at 0.8752 0.0000 0.2411; neighbours 3 Fe at 1.93–2.28 Å
F ×1 at 0.8357 0.0000 0.8972; neighbours 3 Fe at 2.09 Å
F ×1 at 0.8233 0.0000 0.5874; neighbours 1 Mg at 1.98 Å, 3 Fe at 2.10–2.26 Å
F ×1 at 0.8829 0.5000 0.4448; neighbours 2 Mg at 1.94 Å, 1 Fe at 2.17 Å
F ×1 at 0.8756 0.5000 0.7497; neighbours 3 Fe at 1.98–2.06 Å
Volume 411.2 Å³ per formula unit, formation energy −2.110 eV/atom


## Relaxed crystal structure (±0.7 kcal/mol per atom)

### MgFe2O2F2
Space group Cm (No. 8), 14 atoms in the conventional cell
Cell: a = 8.993 Å, b = 6.206 Å, c = 3.106 Å, β = 93.60 °
Mg ×2 at 0.6815 0.0000 0.9598; neighbours 2 F at 1.88 Å, 2 O at 1.98 Å
Fe ×2 at 0.0496 0.0000 0.0482; neighbours 2 O at 1.89 Å, 2 F at 2.14 Å
Fe ×2 at 0.4353 0.0000 0.4407; neighbours 4 O at 2.01–2.20 Å, 1 F at 2.05 Å
O ×4 at 0.5113 0.7992 0.9963; neighbours 3 Fe at 1.89–2.20 Å, 1 Mg at 1.98 Å
F ×2 at 0.2153 0.0000 0.5817; neighbours 3 Fe at 2.05–2.16 Å
F ×2 at 0.7996 0.0000 0.4804; neighbours 2 Mg at 1.88 Å
Volume 86.5 Å³ per formula unit, formation energy -344 kcal/mol